## Relaxed crystal structure (computed, ±6 kJ/mol per atom)

### U3Cu
Space group Fm-3m (No. 225), 16 atoms in the conventional cell
Cell: a = 6.650 Å
U ×8; neighbours 22 U at 2.88–4.70 Å, 4 Cu at 2.88 Å
U ×4; neighbours 20 U at 2.88–4.70 Å, 6 Cu at 3.33 Å
Cu ×4; neighbours 14 U at 2.88–3.33 Å
Volume 73.5 Å³ per formula unit, formation energy 46 kJ/mol